# Relaxed crystal structures (computed, from a machine-learned potential, ±0.05 eV/atom)

CaH16O10
Space group P1 (No. 1), 54 atoms in the conventional cell
Cell: a = 6.096 Å, b = 6.302 Å, c = 11.642 Å, α = 77.94 °, β = 83.33 °, γ = 85.77 °
Ca ×1 at 0.0419 0.9711 0.4968; neighbours 7 O at 2.34–2.53 Å
Ca ×1 at 0.9666 0.9932 0.0227; neighbours 7 O at 2.35–2.49 Å
H ×1 at 0.0030 0.7061 0.3186; neighbours 1 O at 0.98 Å
H ×1 at 0.7991 0.6289 0.4060; neighbours 1 O at 1.00 Å
H ×1 at 0.0993 0.4297 0.4187; neighbours 1 O at 0.97 Å
H ×1 at 0.3466 0.3638 0.4091; neighbours 1 O at 0.99 Å
H ×1 at 0.4863 0.9834 0.3604; neighbours 1 O at 0.97 Å
H ×1 at 0.4364 0.7436 0.3688; neighbours 1 O at 1.00 Å
H ×1 at 0.8171 0.1924 0.2726; neighbours 1 O at 0.97 Å
H ×1 at 0.6963 0.2787 0.3798; neighbours 1 O at 1.00 Å
H ×1 at 0.0123 0.7103 0.8415; neighbours 1 O at 0.97 Å
H ×1 at 0.1840 0.6082 0.9316; neighbours 1 O at 1.00 Å
H ×1 at 0.7719 0.2289 0.7880; neighbours 1 O at 0.97 Å
H ×1 at 0.6504 0.3221 0.8959; neighbours 1 O at 0.98 Å
H ×1 at 0.4756 0.9436 0.8430; neighbours 1 O at 0.98 Å
H ×1 at 0.5027 0.6912 0.8687; neighbours 1 O at 1.00 Å
H ×1 at 0.2227 0.2140 0.8121; neighbours 1 O at 0.98 Å
H ×1 at 0.3238 0.2610 0.9217; neighbours 1 O at 1.00 Å
H ×1 at 0.2746 0.3699 0.6162; neighbours 1 O at 0.98 Å
H ×1 at 0.0362 0.2680 0.6526; neighbours 1 O at 0.99 Å
H ×1 at 0.7850 0.7260 0.7231; neighbours 1 O at 0.97 Å
H ×1 at 0.9941 0.5750 0.6866; neighbours 1 O at 0.98 Å
H ×1 at 0.6523 0.3610 0.5702; neighbours 1 O at 1.03 Å
H ×1 at 0.7258 0.0679 0.6618; neighbours 1 O at 0.96 Å
H ×1 at 0.4013 0.8594 0.6760; neighbours 1 O at 0.97 Å
H ×1 at 0.4483 0.7387 0.5738; neighbours 1 O at 0.98 Å
H ×1 at 0.6598 0.3752 0.0926; neighbours 1 O at 1.02 Å
H ×1 at 0.8922 0.4363 0.0288; neighbours 1 O at 0.98 Å
H ×1 at 0.2070 0.5914 0.1383; neighbours 1 O at 1.01 Å
H ×1 at 0.9568 0.5603 0.1677; neighbours 1 O at 0.97 Å
H ×1 at 0.3037 0.2336 0.1240; neighbours 1 O at 1.00 Å
H ×1 at 0.2697 0.0176 0.2194; neighbours 1 O at 0.98 Å
H ×1 at 0.5598 0.7013 0.0815; neighbours 1 O at 0.99 Å
H ×1 at 0.4915 0.9354 0.0964; neighbours 1 O at 0.97 Å
O ×1 at 0.5708 0.5046 0.4121; neighbours 1 O at 1.48 Å
O ×1 at 0.4159 0.4724 0.9540; neighbours 1 O at 1.49 Å
O ×1 at 0.5343 0.4790 0.5416; neighbours 1 H at 1.03 Å, 1 O at 1.48 Å
O ×1 at 0.4228 0.4667 0.0824; neighbours 1 O at 1.49 Å
O ×1 at 0.9479 0.6882 0.4020; neighbours 2 H at 0.98–1.00 Å, 1 Ca at 2.42 Å
O ×1 at 0.1999 0.3034 0.4158; neighbours 2 H at 0.97 Å, 1 Ca at 2.34 Å
O ×1 at 0.3665 0.8933 0.3551; neighbours 2 H at 0.97–1.00 Å, 1 Ca at 2.51 Å
O ×1 at 0.7652 0.1448 0.3552; neighbours 2 H at 0.97–1.00 Å, 1 Ca at 2.53 Å
O ×1 at 0.0358 0.6883 0.9243; neighbours 2 H at 0.97–1.00 Å, 1 Ca at 2.42 Å
O ×1 at 0.7798 0.2350 0.8699; neighbours 2 H at 0.97 Å, 1 Ca at 2.42 Å
O ×1 at 0.5398 0.8234 0.8072; neighbours 2 H at 0.98–1.00 Å
O ×1 at 0.2664 0.1423 0.8903; neighbours 2 H at 0.98 Å, 1 Ca at 2.37 Å
O ×1 at 0.1535 0.3425 0.6792; neighbours 2 H at 0.98–0.99 Å
O ×1 at 0.9332 0.7248 0.6823; neighbours 2 H at 0.97 Å, 1 Ca at 2.44 Å
O ×1 at 0.8167 0.1806 0.6161; neighbours 1 H at 0.96 Å, 1 Ca at 2.37 Å
O ×1 at 0.3752 0.8711 0.5939; neighbours 2 H at 0.97 Å, 1 Ca at 2.42 Å
O ×1 at 0.8237 0.3290 0.0933; neighbours 2 H at 0.98–1.02 Å, 1 Ca at 2.49 Å
O ×1 at 0.0655 0.6651 0.1672; neighbours 2 H at 0.97–1.01 Å, 1 Ca at 2.46 Å
O ×1 at 0.2438 0.0858 0.1384; neighbours 2 H at 0.98–1.00 Å, 1 Ca at 2.45 Å
O ×1 at 0.6217 0.8396 0.0853; neighbours 2 H at 0.97 Å, 1 Ca at 2.35 Å
Volume 216.9 Å³ per formula unit, formation energy -1.216 eV/atom

CaH16O10
Space group P1 (No. 1), 54 atoms in the conventional cell
Cell: a = 6.109 Å, b = 6.642 Å, c = 10.533 Å, α = 90.54 °, β = 95.85 °, γ = 90.27 °
Ca ×1 at 0.0259 0.9756 0.2696; neighbours 7 O at 2.26–2.59 Å
Ca ×1 at 0.9730 0.9839 0.7490; neighbours 8 O at 2.36–2.62 Å
H ×1 at 0.6585 0.2757 0.3622; neighbours 1 O at 0.99 Å
H ×1 at 0.6195 0.0424 0.3650; neighbours 1 O at 0.98 Å
H ×1 at 0.3795 0.8692 0.4570; neighbours 1 O at 0.97 Å
H ×1 at 0.4594 0.7242 0.3569; neighbours 1 O at 1.00 Å
H ×1 at 0.9929 0.6188 0.3985; neighbours 1 O at 0.96 Å
H ×1 at 0.2887 0.3716 0.3563; neighbours 1 O at 1.01 Å
H ×1 at 0.1023 0.3025 0.4454; neighbours 1 O at 0.98 Å
H ×1 at 0.6564 0.7456 0.8700; neighbours 1 O at 0.97 Å
H ×1 at 0.4492 0.0248 0.8655; neighbours 1 O at 0.98 Å
H ×1 at 0.3002 0.1177 0.9603; neighbours 1 O at 0.98 Å
H ×1 at 0.7552 0.3503 0.8501; neighbours 1 O at 0.98 Å
H ×1 at 0.9919 0.4198 0.8686; neighbours 1 O at 0.97 Å
H ×1 at 0.2659 0.6335 0.8532; neighbours 1 O at 0.98 Å
H ×1 at 0.1379 0.7190 0.9620; neighbours 1 O at 0.98 Å
H ×1 at 0.3041 0.7379 0.6475; neighbours 1 O at 1.00 Å
H ×1 at 0.1286 0.8141 0.5353; neighbours 1 O at 1.03 Å
H ×1 at 0.5061 0.0354 0.6275; neighbours 1 O at 0.97 Å
H ×1 at 0.6771 0.1353 0.5479; neighbours 1 O at 0.98 Å
H ×1 at 0.2102 0.3701 0.6439; neighbours 1 O at 1.00 Å
H ×1 at 0.9618 0.4084 0.6282; neighbours 1 O at 0.98 Å
H ×1 at 0.6621 0.6094 0.6468; neighbours 1 O at 0.99 Å
H ×1 at 0.8284 0.6920 0.5499; neighbours 1 O at 0.99 Å
H ×1 at 0.4526 0.0394 0.1350; neighbours 1 O at 1.00 Å
H ×1 at 0.3606 0.2533 0.1520; neighbours 1 O at 0.98 Å
H ×1 at 0.6497 0.7954 0.1592; neighbours 1 O at 0.96 Å
H ×1 at 0.7042 0.8962 0.9889; neighbours 1 O at 1.04 Å
H ×1 at 0.0273 0.6170 0.1259; neighbours 1 O at 0.98 Å
H ×1 at 0.2760 0.6578 0.1516; neighbours 1 O at 0.98 Å
H ×1 at 0.9723 0.3598 0.2180; neighbours 1 O at 0.98 Å
H ×1 at 0.9056 0.3223 0.0662; neighbours 1 O at 0.97 Å
H ×1 at 0.4207 0.3472 0.8314; neighbours 1 O at 0.98 Å
H ×1 at 0.6261 0.4601 0.1700; neighbours 1 O at 0.98 Å
O ×1 at 0.7330 0.1464 0.3838; neighbours 2 H at 0.98 Å, 1 Ca at 2.52 Å
O ×1 at 0.4094 0.8657 0.3683; neighbours 2 H at 0.97–1.00 Å, 1 Ca at 2.58 Å
O ×1 at 0.9599 0.7545 0.4227; neighbours 1 H at 0.96 Å, 1 Ca at 2.26 Å
O ×1 at 0.1416 0.3012 0.3575; neighbours 2 H at 0.98–1.01 Å, 1 Ca at 2.42 Å
O ×1 at 0.6950 0.8844 0.8900; neighbours 2 H at 0.97–1.04 Å, 1 Ca at 2.46 Å
O ×1 at 0.3192 0.1108 0.8687; neighbours 2 H at 0.98 Å, 1 Ca at 2.49 Å
O ×1 at 0.9012 0.3025 0.8825; neighbours 2 H at 0.97 Å, 1 Ca at 2.59 Å
O ×1 at 0.1244 0.6895 0.8704; neighbours 2 H at 0.98 Å, 1 Ca at 2.48 Å
O ×1 at 0.2382 0.8636 0.6097; neighbours 2 H at 1.00–1.03 Å, 1 Ca at 2.43 Å
O ×1 at 0.6476 0.1032 0.6350; neighbours 2 H at 0.97 Å, 1 Ca at 2.36 Å
O ×1 at 0.0671 0.3005 0.6181; neighbours 2 H at 0.98–1.00 Å, 1 Ca at 2.62 Å
O ×1 at 0.8127 0.6617 0.6406; neighbours 2 H at 0.99 Å, 1 Ca at 2.56 Å
O ×1 at 0.3111 0.1170 0.1276; neighbours 2 H at 0.98–1.00 Å, 1 Ca at 2.59 Å
O ×1 at 0.6986 0.9234 0.1298; neighbours 1 H at 0.96 Å, 1 Ca at 2.38 Å
O ×1 at 0.1366 0.7250 0.1258; neighbours 2 H at 0.98 Å, 1 Ca at 2.39 Å
O ×1 at 0.8802 0.4019 0.1414; neighbours 2 H at 0.97 Å
O ×1 at 0.5074 0.4842 0.3327; neighbours 1 O at 1.48 Å
O ×1 at 0.4890 0.4797 0.8206; neighbours 1 H at 0.98 Å, 1 O at 1.48 Å
O ×1 at 0.4212 0.5210 0.6844; neighbours 1 O at 1.48 Å
O ×1 at 0.4767 0.4890 0.1919; neighbours 1 H at 0.98 Å, 1 O at 1.48 Å
Volume 212.6 Å³ per formula unit, formation energy -1.206 eV/atom

CaH16O10
Space group P1 (No. 1), 54 atoms in the conventional cell
Cell: a = 6.066 Å, b = 6.168 Å, c = 11.583 Å, α = 78.07 °, β = 87.33 °, γ = 88.60 °
Ca ×1 at 0.0272 0.0421 0.5290; neighbours 7 O at 2.33–2.47 Å
Ca ×1 at 0.9786 0.9999 0.0010; neighbours 8 O at 2.45–2.59 Å
H ×1 at 0.7308 0.6230 0.3780; neighbours 1 O at 1.02 Å
H ×1 at 0.9582 0.7618 0.3543; neighbours 1 O at 0.97 Å
H ×1 at 0.0587 0.4465 0.3657; neighbours 1 O at 0.97 Å
H ×1 at 0.3050 0.4140 0.4065; neighbours 1 O at 1.00 Å
H ×1 at 0.2577 0.9686 0.3090; neighbours 1 O at 0.97 Å
H ×1 at 0.3396 0.7572 0.4013; neighbours 1 O at 1.00 Å
H ×1 at 0.7737 0.1726 0.2999; neighbours 1 O at 0.97 Å
H ×1 at 0.6507 0.2682 0.3997; neighbours 1 O at 0.98 Å
H ×1 at 0.0283 0.6376 0.8626; neighbours 1 O at 0.97 Å
H ×1 at 0.2682 0.6655 0.8961; neighbours 1 O at 1.00 Å
H ×1 at 0.7125 0.4211 0.8986; neighbours 1 O at 1.01 Å
H ×1 at 0.8557 0.3695 0.7911; neighbours 1 O at 0.96 Å
H ×1 at 0.7013 0.9661 0.7924; neighbours 1 O at 0.97 Å
H ×1 at 0.6155 0.7675 0.8950; neighbours 1 O at 1.00 Å
H ×1 at 0.4253 0.0796 0.8807; neighbours 1 O at 0.98 Å
H ×1 at 0.3573 0.3120 0.9013; neighbours 1 O at 1.00 Å
H ×1 at 0.1915 0.2438 0.7328; neighbours 1 O at 0.98 Å
H ×1 at 0.2874 0.3756 0.6138; neighbours 1 O at 1.01 Å
H ×1 at 0.7396 0.6219 0.5865; neighbours 1 O at 1.00 Å
H ×1 at 0.9841 0.5556 0.6159; neighbours 1 O at 0.97 Å
H ×1 at 0.6282 0.2686 0.6128; neighbours 1 O at 1.01 Å
H ×1 at 0.5707 0.0193 0.6290; neighbours 1 O at 0.98 Å
H ×1 at 0.2723 0.8049 0.7161; neighbours 1 O at 0.98 Å
H ×1 at 0.3958 0.7160 0.6093; neighbours 1 O at 1.00 Å
H ×1 at 0.6941 0.3246 0.1059; neighbours 1 O at 1.00 Å
H ×1 at 0.9374 0.3696 0.1239; neighbours 1 O at 0.97 Å
H ×1 at 0.0624 0.6263 0.1937; neighbours 1 O at 0.97 Å
H ×1 at 0.2472 0.5735 0.0996; neighbours 1 O at 1.01 Å
H ×1 at 0.3377 0.2202 0.1153; neighbours 1 O at 0.99 Å
H ×1 at 0.4087 0.9764 0.1306; neighbours 1 O at 0.98 Å
H ×1 at 0.7160 0.7765 0.1977; neighbours 1 O at 0.98 Å
H ×1 at 0.5950 0.6866 0.1002; neighbours 1 O at 1.00 Å
O ×1 at 0.5126 0.5353 0.4380; neighbours 1 O at 1.49 Å
O ×1 at 0.4847 0.5239 0.9362; neighbours 1 O at 1.49 Å
O ×1 at 0.5115 0.5046 0.5688; neighbours 1 O at 1.49 Å
O ×1 at 0.4760 0.4714 0.0679; neighbours 1 O at 1.49 Å
O ×1 at 0.8641 0.6659 0.3219; neighbours 2 H at 0.97–1.02 Å
O ×1 at 0.1730 0.3347 0.3886; neighbours 2 H at 0.97–1.00 Å, 1 Ca at 2.33 Å
O ×1 at 0.2204 0.8718 0.3847; neighbours 2 H at 0.97–1.00 Å, 1 Ca at 2.40 Å
O ×1 at 0.7418 0.1433 0.3848; neighbours 2 H at 0.97 Å, 1 Ca at 2.44 Å
O ×1 at 0.1363 0.7522 0.8612; neighbours 2 H at 0.97–1.00 Å, 1 Ca at 2.59 Å
O ×1 at 0.8613 0.3643 0.8745; neighbours 2 H at 0.96–1.01 Å, 1 Ca at 2.52 Å
O ×1 at 0.6796 0.9183 0.8776; neighbours 2 H at 0.97–1.00 Å, 1 Ca at 2.48 Å
O ×1 at 0.2966 0.1783 0.8788; neighbours 2 H at 0.98–1.00 Å, 1 Ca at 2.48 Å
O ×1 at 0.1501 0.2972 0.6510; neighbours 2 H at 0.98–1.01 Å, 1 Ca at 2.47 Å
O ×1 at 0.8841 0.6829 0.6012; neighbours 2 H at 0.97–1.00 Å, 1 Ca at 2.37 Å
O ×1 at 0.6930 0.1151 0.6373; neighbours 2 H at 0.98–1.01 Å, 1 Ca at 2.42 Å
O ×1 at 0.3332 0.8510 0.6353; neighbours 2 H at 0.98–1.00 Å, 1 Ca at 2.42 Å
O ×1 at 0.8363 0.2468 0.1309; neighbours 2 H at 0.97–1.00 Å, 1 Ca at 2.47 Å
O ×1 at 0.0936 0.6347 0.1103; neighbours 2 H at 0.97–1.01 Å, 1 Ca at 2.45 Å
O ×1 at 0.2777 0.0694 0.1384; neighbours 2 H at 0.98 Å, 1 Ca at 2.57 Å
O ×1 at 0.6543 0.8237 0.1198; neighbours 2 H at 0.98–1.00 Å, 1 Ca at 2.48 Å
Volume 211.8 Å³ per formula unit, formation energy -1.224 eV/atom

CaH16O10
Space group Cc (No. 9), 108 atoms in the conventional cell
Cell: a = 10.042 Å, b = 8.193 Å, c = 10.898 Å, β = 98.70 °
Ca ×4 at 0.4547 0.5230 0.7648; neighbours 7 O at 2.37–2.47 Å
H ×4 at 0.0496 0.3152 0.6489; neighbours 1 O at 1.00 Å
H ×4 at 0.0486 0.1940 0.5387; neighbours 1 O at 0.98 Å
H ×4 at 0.9758 0.7011 0.6395; neighbours 1 O at 0.99 Å
H ×4 at 0.9083 0.8005 0.5267; neighbours 1 O at 0.97 Å
H ×4 at 0.7155 0.5473 0.6462; neighbours 1 O at 0.97 Å
H ×4 at 0.8640 0.4824 0.6428; neighbours 1 O at 1.00 Å
H ×4 at 0.1649 0.5670 0.6419; neighbours 1 O at 1.01 Å
H ×4 at 0.2429 0.7284 0.6207; neighbours 1 O at 0.97 Å
H ×4 at 0.8139 0.6785 0.2926; neighbours 1 O at 0.97 Å
H ×4 at 0.9551 0.6261 0.3486; neighbours 1 O at 1.02 Å
H ×4 at 0.0553 0.3196 0.3518; neighbours 1 O at 1.05 Å
H ×4 at 0.1666 0.1835 0.3943; neighbours 1 O at 0.96 Å
H ×4 at 0.1906 0.5370 0.3489; neighbours 1 O at 1.02 Å
H ×4 at 0.2925 0.5803 0.4669; neighbours 1 O at 0.97 Å
H ×4 at 0.7139 0.2873 0.3612; neighbours 1 O at 0.97 Å
H ×4 at 0.7047 0.4170 0.4618; neighbours 1 O at 0.98 Å
O ×4 at 0.0247 0.5090 0.6763; neighbours 1 O at 1.49 Å
O ×4 at 0.0457 0.4877 0.3145; neighbours 1 O at 1.49 Å
O ×4 at 0.0563 0.1966 0.6291; neighbours 2 H at 0.98–1.00 Å, 1 Ca at 2.39 Å
O ×4 at 0.9437 0.8124 0.6139; neighbours 2 H at 0.97–0.99 Å, 1 Ca at 2.37 Å
O ×4 at 0.7659 0.4537 0.6240; neighbours 2 H at 0.97–1.00 Å
O ×4 at 0.2545 0.6107 0.6258; neighbours 2 H at 0.97–1.01 Å, 1 Ca at 2.44 Å
O ×4 at 0.8870 0.7176 0.3533; neighbours 2 H at 0.97–1.02 Å, 1 Ca at 2.47 Å
O ×4 at 0.0704 0.1981 0.3801; neighbours 2 H at 0.96–1.05 Å, 1 Ca at 2.40 Å
O ×4 at 0.2872 0.5768 0.3769; neighbours 2 H at 0.97–1.02 Å, 1 Ca at 2.37 Å
O ×4 at 0.6692 0.3891 0.3761; neighbours 2 H at 0.97 Å, 1 Ca at 2.42 Å
Volume 221.6 Å³ per formula unit, formation energy -1.218 eV/atom